## Crystal structures (computed, ±0.05 eV per atom)

LuBiO3
Space group R3c (No. 161), 30 atoms in the conventional cell
Cell: a = 5.978 Å, c = 14.911 Å
Lu ×6; neighbours 6 O at 2.16–2.29 Å
Bi ×6; neighbours 6 O at 2.18–2.70 Å
O ×18; neighbours 2 Lu at 2.16–2.29 Å, 2 Bi at 2.18–2.70 Å
Volume 76.9 Å³ per formula unit, formation energy -12.64 eV per formula unit
Same arrangement of atoms: YbBiO3, HoBiO3, YBiO3, ScBiO3

LiBGeO4
Space group I-4 (No. 82), 14 atoms in the conventional cell
Cell: a = 4.470 Å, c = 6.883 Å
Li ×2; neighbours 4 O at 1.97 Å
Ge ×2; neighbours 4 O at 1.75 Å
B ×2; neighbours 4 O at 1.47 Å
O ×8; neighbours 1 B at 1.47 Å, 1 Ge at 1.75 Å, 1 Li at 1.97 Å
Volume 68.8 Å³ per formula unit, formation energy -16.89 eV per formula unit
Same arrangement of atoms: LiFePO4

CuH6N2S2O8
Space group P2_1 (No. 4), 38 atoms in the conventional cell
Cell: a = 4.685 Å, b = 12.114 Å, c = 9.492 Å, β = 98.16 °
Cu ×2; neighbours 2 O at 1.86 Å
H ×2
H ×2
H ×2; neighbours 1 O at 0.99 Å
H ×2; neighbours 1 O at 0.99 Å
H ×2
H ×2
S ×2; neighbours 3 O at 1.49–1.61 Å
S ×2; neighbours 3 O at 1.48–1.62 Å
N ×2; neighbours 1 O at 1.08 Å
N ×2; neighbours 1 O at 1.15 Å
O ×2; neighbours 1 S at 1.54 Å, 1 Cu at 1.86 Å
O ×2; neighbours 1 S at 1.54 Å, 1 Cu at 1.86 Å
O ×2; neighbours 1 S at 1.49 Å
O ×2; neighbours 1 S at 1.48 Å
O ×2; neighbours 1 H at 0.99 Å, 1 S at 1.61 Å
O ×2; neighbours 1 H at 0.99 Å, 1 S at 1.62 Å
O ×2; neighbours 1 N at 1.15 Å
O ×2; neighbours 1 N at 1.08 Å
Volume 266.7 Å³ per formula unit, formation energy -9.51 eV per formula unit

HfCrSi
Space group Pnma (No. 62), 12 atoms in the conventional cell
Cell: a = 6.663 Å, b = 3.474 Å, c = 7.848 Å
Hf ×4; neighbours 5 Si at 2.67–2.79 Å, 6 Cr at 2.93–3.29 Å, 6 Hf at 3.22–3.57 Å
Cr ×4; neighbours 4 Si at 2.43–2.56 Å, 4 Cr at 2.61–3.47 Å, 6 Hf at 2.93–3.29 Å
Si ×4; neighbours 4 Cr at 2.43–2.56 Å, 5 Hf at 2.67–2.79 Å
Volume 45.4 Å³ per formula unit, formation energy -1.95 eV per formula unit

K3Hf
Space group Fm-3m (No. 225), 16 atoms in the conventional cell
Cell: a = 9.223 Å
K ×8; neighbours 10 K at 3.99–4.61 Å, 4 Hf at 3.99 Å
K ×4; neighbours 8 K at 3.99 Å, 6 Hf at 4.61 Å
Hf ×4; neighbours 14 K at 3.99–4.61 Å
Volume 196.1 Å³ per formula unit, formation energy 4.64 eV per formula unit
Same arrangement of atoms: Ti3In, Sm3V, Pd3Te, Na3Os

Dy3Ni7B2
Space group P6_3/mmc (No. 194), 24 atoms in the conventional cell
Cell: a = 5.055 Å, c = 14.280 Å
Dy ×4; neighbours 12 Ni at 2.96–3.02 Å, 4 Dy at 3.06–3.10 Å
Dy ×2; neighbours 12 Ni at 2.91 Å, 6 B at 2.92 Å, 2 Dy at 3.10 Å
Ni ×12; neighbours 2 B at 2.04 Å, 6 Ni at 2.51–2.88 Å, 5 Dy at 2.91–3.02 Å
Ni ×2; neighbours 6 Ni at 2.58 Å, 6 Dy at 2.96 Å
B ×2; neighbours 6 Ni at 2.06 Å, 3 Dy at 2.92 Å
B ×2; neighbours 6 Ni at 2.04 Å, 3 Dy at 2.92 Å
Volume 158.0 Å³ per formula unit, formation energy -5.91 eV per formula unit
Same arrangement of atoms: Er3Ni7B2

* * *

## Crystal structure (±1.2 kcal/mol per atom)

### Zr10HN8
Space group P-1 (No. 2), 19 atoms in the conventional cell
Cell: a = 5.579 Å, b = 5.580 Å, c = 8.532 Å, α = 71.24 °, β = 71.25 °, γ = 80.25 °
Zr ×2; neighbours 5 N at 2.21–2.30 Å
Zr ×2; neighbours 5 N at 2.21–2.30 Å
Zr ×2; neighbours 5 N at 2.23–2.30 Å, 1 H at 2.32 Å
Zr ×2; neighbours 4 N at 2.28 Å, 1 H at 2.30 Å
Zr ×2; neighbours 5 N at 2.22–2.31 Å, 1 H at 2.32 Å
H ×1; neighbours 6 Zr at 2.30–2.32 Å
N ×2; neighbours 6 Zr at 2.23–2.30 Å
N ×2; neighbours 6 Zr at 2.21–2.30 Å
N ×2; neighbours 6 Zr at 2.22–2.30 Å
N ×2; neighbours 6 Zr at 2.21–2.31 Å
Volume 237.5 Å³ per formula unit, formation energy -721 kcal/mol